# Crystal structures (calculated, from a machine-learned potential, ±0.7 kcal/mol per atom)

Na2ZrSi2GeSO12
Space group P1 (No. 1), 114 atoms in the conventional cell
Cell: a = 8.674 Å, b = 8.718 Å, c = 21.980 Å, α = 88.90 °, β = 87.50 °, γ = 60.46 °
Na: neighbours 6 to 10 O at 2.23–3.03 Å
Zr: neighbours 6 O at 1.98–2.21 Å
Si: neighbours 4 O at 1.59–1.69 Å
Ge: neighbours 4 to 6 O at 1.72–2.20 Å
S: neighbours 4 O at 1.42–1.49 Å
O: neighbours 0 to 1 S at 1.42–1.49 Å, 0 to 1 Zr at 1.98–2.21 Å, 0 to 2 Na at 2.23–3.03 Å, 0 to 1 Si at 1.59–1.69 Å, 0 to 1 Ge at 1.72–2.20 Å
Volume 240.8 Å³ per formula unit, formation energy -1120 kcal/mol

---

NaInSnP2SO12
Space group Cc (No. 9), 72 atoms in the conventional cell
Cell: a = 15.042 Å, b = 8.652 Å, c = 8.972 Å, β = 124.42 °
Na ×4 at 0.2489 0.2678 0.4929; neighbours 6 O at 2.34–2.54 Å
In ×4 at 0.1067 0.2622 0.0639; neighbours 6 O at 2.02–2.20 Å
Sn ×4 at 0.3919 0.2511 0.9389; neighbours 6 O at 1.99–2.10 Å
P ×4 at 0.9968 0.4518 0.2556; neighbours 4 O at 1.51–1.55 Å
P ×4 at 0.3554 0.4025 0.2454; neighbours 4 O at 1.49–1.55 Å
S ×4 at 0.1496 0.8970 0.2548; neighbours 4 O at 1.45–1.48 Å
O ×4 at 0.9336 0.5623 0.0929; neighbours 1 P at 1.54 Å, 1 Sn at 2.00 Å
O ×4 at 0.0453 0.8455 0.0954; neighbours 1 S at 1.47 Å, 1 Sn at 2.07 Å
O ×4 at 0.8374 0.8725 0.0599; neighbours 1 P at 1.55 Å, 1 Sn at 1.99 Å
O ×4 at 0.5742 0.9653 0.9307; neighbours 1 P at 1.51 Å, 1 In at 2.02 Å
O ×4 at 0.4645 0.6496 0.8983; neighbours 1 P at 1.49 Å, 1 In at 2.03 Å
O ×4 at 0.6634 0.6386 0.9242; neighbours 1 S at 1.45 Å, 1 In at 2.16 Å
O ×4 at 0.4092 0.1338 0.7634; neighbours 1 P at 1.55 Å, 1 Sn at 2.01 Å, 1 Na at 2.54 Å
O ×4 at 0.3470 0.4198 0.7534; neighbours 1 P at 1.55 Å, 1 Sn at 2.02 Å, 1 Na at 2.34 Å
O ×4 at 0.2317 0.1868 0.7437; neighbours 1 S at 1.48 Å, 1 Sn at 2.10 Å, 1 Na at 2.51 Å
O ×4 at 0.0633 0.3339 0.2341; neighbours 1 P at 1.52 Å, 1 In at 2.07 Å, 1 Na at 2.49 Å
O ×4 at 0.1634 0.0624 0.2481; neighbours 1 S at 1.45 Å, 1 In at 2.20 Å, 1 Na at 2.54 Å
O ×4 at 0.2678 0.3248 0.2546; neighbours 1 P at 1.52 Å, 1 In at 2.10 Å, 1 Na at 2.36 Å
Volume 240.8 Å³ per formula unit, formation energy -899 kcal/mol

* * *

# Crystal structure

### Dy2V2O7
Space group Cm (No. 8), 22 atoms in the conventional cell
Cell: a = 6.646 Å, b = 9.433 Å, c = 5.133 Å, β = 100.71 °
Dy ×4 at 0.9997 0.3114 0.5013; neighbours 6 O at 2.20–2.29 Å
V ×2 at 0.2596 0.5000 0.0992; neighbours 5 O at 1.77–2.48 Å
V ×2 at 0.7472 0.5000 0.9024; neighbours 5 O at 1.80–2.39 Å
O ×4 at 0.2701 0.3391 0.2876; neighbours 1 V at 1.79 Å, 2 Dy at 2.22–2.29 Å
O ×2 at 0.0775 0.5000 0.7824; neighbours 2 V at 1.84–2.39 Å, 2 Dy at 2.29 Å
O ×2 at 0.9177 0.5000 0.2250; neighbours 2 V at 1.82–2.48 Å, 2 Dy at 2.28 Å
O ×2 at 0.4998 0.5000 0.9978; neighbours 2 V at 1.77–1.80 Å
O ×4 at 0.7294 0.3389 0.7077; neighbours 1 V at 1.81 Å, 2 Dy at 2.20–2.26 Å
Volume 158.1 Å³ per formula unit, formation energy -791 kcal/mol